Relaxed crystal structures (calculated, ±5 kJ/mol per atom)

### LaYb3
Space group Fm-3m (No. 225), 16 atoms in the conventional cell
Cell: a = 8.412 Å
La ×4; neighbours 14 Yb at 3.64–4.21 Å
Yb ×8; neighbours 10 Yb at 3.64–4.21 Å, 4 La at 3.64 Å
Yb ×4; neighbours 8 Yb at 3.64 Å, 6 La at 4.21 Å
Volume 148.8 Å³ per formula unit, formation energy 13 kJ/mol
Same arrangement of atoms: Rb3Th, MgRe3, Yb3Ce, NaDy3

### Mg2Ga5
Space group I4/mmm (No. 139), 28 atoms in the conventional cell
Cell: a = 8.597 Å, c = 7.085 Å
Mg ×8; neighbours 10 Ga at 2.84–2.96 Å, 2 Mg at 3.45 Å
Ga ×16; neighbours 4 Ga at 2.58–2.68 Å, 4 Mg at 2.88–2.96 Å
Ga ×4; neighbours 5 Ga at 2.68–2.91 Å, 4 Mg at 2.84 Å
Volume 130.9 Å³ per formula unit, formation energy -93 kJ/mol